## Relaxed crystal structure (computed, ±0.9 kcal/mol per atom)

### U2As3Se
Space group P4mm (No. 99), 6 atoms in the conventional cell
Cell: a = 3.950 Å, c = 8.282 Å
U ×1 at 0.0000 0.0000 0.7238
U ×1 at 0.5000 0.5000 0.2770
As ×2 at 0.0000 0.5000 0.0008
As ×1 at 0.0000 0.0000 0.3639
Se ×1 at 0.5000 0.5000 0.6337
Volume 129.2 Å³ per formula unit, formation energy -158 kcal/mol
Same arrangement of atoms: Zr2P3S, Zr2As3Se